# Crystal structure (calculated, from a machine-learned potential, ±0.03 eV/atom)

MgNi4O8
Space group R-3m (No. 166), 39 atoms in the conventional cell
Cell: a = 5.664 Å, c = 14.324 Å
Mg ×3 at 0.3333 0.6667 0.6667; neighbours 6 O at 2.03 Å
Ni ×9 at 0.3333 0.1667 0.6667; neighbours 6 O at 1.87–1.89 Å
Ni ×3 at 0.6667 0.3333 0.8333; neighbours 6 O at 2.05 Å
O ×18 at 0.5129 0.4871 0.7368; neighbours 3 Ni at 1.87–2.05 Å, 1 Mg at 2.03 Å
O ×6 at 0.0000 0.0000 0.7332; neighbours 3 Ni at 1.89 Å
Volume 132.7 Å³ per formula unit, formation energy -1.266 eV/atom

MgNiO2
Space group C2/m (No. 12), 32 atoms in the conventional cell
Cell: a = 15.835 Å, b = 2.843 Å, c = 10.282 Å, β = 128.45 °
Mg ×4 at 0.1338 0.0000 0.5531; neighbours 5 O at 2.00–2.12 Å
Mg ×4 at 0.9296 0.5000 0.1956; neighbours 4 O at 1.92–1.97 Å
Ni ×4 at 0.3562 0.5000 0.6933; neighbours 4 O at 1.85–1.97 Å
Ni ×4 at 0.2476 0.0000 0.8672; neighbours 6 O at 2.03–2.15 Å
O ×4 at 0.2035 0.5000 0.2746; neighbours 3 Ni at 1.85–2.03 Å, 1 Mg at 2.02 Å
O ×4 at 0.6564 0.5000 0.9574; neighbours 2 Mg at 1.92 Å, 3 Ni at 2.04–2.15 Å
O ×4 at 0.4127 0.0000 0.6342; neighbours 3 Mg at 1.97–2.12 Å, 2 Ni at 1.97 Å
O ×4 at 0.1300 0.5000 0.6861; neighbours 3 Mg at 1.95–2.00 Å, 2 Ni at 2.15 Å
Volume 45.3 Å³ per formula unit, formation energy -1.926 eV/atom